## Crystal structures (computed, machine-learned potential, ±0.05 eV/atom)

### Mg6CeAl
Space group Pm (No. 6), 8 atoms in the conventional cell
Cell: a = 6.354 Å, b = 4.861 Å, c = 6.497 Å, β = 108.25 °
Ce ×1 at 0.6383 0.0000 0.4063; neighbours 12 Mg at 3.17–4.14 Å, 2 Al at 3.18 Å, 2 Ce at 4.86 Å
Mg ×1 at 0.3213 0.5000 0.0954; neighbours 8 Mg at 3.06–3.29 Å, 1 Al at 3.13 Å, 2 Ce at 3.39 Å
Mg ×1 at 0.8413 0.5000 0.1880; neighbours 6 Mg at 2.95–3.29 Å, 1 Al at 3.24 Å, 2 Ce at 3.28 Å
Mg ×1 at 0.3625 0.5000 0.6057; neighbours 2 Al at 3.19–3.26 Å, 8 Mg at 3.21–3.36 Å, 2 Ce at 3.48 Å
Mg ×1 at 0.1569 0.0000 0.8039; neighbours 2 Al at 2.93 Å, 8 Mg at 3.06–3.32 Å, 2 Ce at 3.49–4.14 Å
Mg ×1 at 0.6770 0.0000 0.9076; neighbours 7 Mg at 3.02–3.36 Å, 2 Ce at 3.19–3.33 Å, 2 Al at 3.27 Å
Mg ×1 at 0.1161 0.0000 0.2948; neighbours 9 Mg at 2.95–3.28 Å, 2 Ce at 3.17–3.33 Å
Al ×1 at 0.8865 0.5000 0.6983; neighbours 8 Mg at 2.93–3.27 Å, 2 Ce at 3.18 Å
Volume 190.6 Å³ per formula unit, formation energy -0.052 eV/atom

---

### Mg14CeAl
Space group P-6m2 (No. 187), 16 atoms in the conventional cell
Cell: a = 6.491 Å, c = 10.252 Å
Ce ×1 at 0.6667 0.3333 0.5000; neighbours 12 Mg at 3.25 Å
Mg ×3 at 0.6593 0.8297 0.0000; neighbours 10 Mg at 3.11–3.32 Å, 2 Al at 3.25 Å
Mg ×3 at 0.6839 0.8420 0.5000; neighbours 10 Mg at 3.08–3.41 Å, 2 Ce at 3.25 Å
Mg ×6 at 0.8322 0.1678 0.2396; neighbours 1 Al at 3.08 Å, 10 Mg at 3.11–3.27 Å, 1 Ce at 3.25 Å
Mg ×2 at 0.3333 0.6667 0.2626; neighbours 12 Mg at 3.13–3.26 Å
Al ×1 at 0.6667 0.3333 0.0000; neighbours 12 Mg at 3.08–3.25 Å
Volume 374.1 Å³ per formula unit, formation energy 0.016 eV/atom